Crystal structures (computed, ±0.05 eV/atom)

### Na2MnInSi2O9
Space group P1 (No. 1), 30 atoms in the conventional cell
Cell: a = 6.896 Å, b = 7.133 Å, c = 8.541 Å, α = 88.09 °, β = 68.36 °, γ = 88.09 °
Na ×1 at 0.7715 0.5574 0.4460; neighbours 5 O at 2.22–2.85 Å
Na ×1 at 0.2160 0.4968 0.5169; neighbours 5 O at 2.38–2.54 Å
Na ×1 at 0.2581 0.9951 0.5325; neighbours 5 O at 2.28–2.98 Å
Na ×1 at 0.7626 0.0135 0.4838; neighbours 6 O at 2.31–2.74 Å
Mn ×1 at 0.3950 0.1102 0.9908; neighbours 5 O at 1.68–1.86 Å
Mn ×1 at 0.5899 0.5419 0.0330; neighbours 6 O at 1.68–2.02 Å
In ×1 at 0.9729 0.9410 0.9840; neighbours 7 O at 2.01–2.61 Å
In ×1 at 0.0441 0.4876 0.9955; neighbours 7 O at 2.05–2.96 Å
Si ×1 at 0.8391 0.2481 0.7427; neighbours 4 O at 1.57–1.69 Å
Si ×1 at 0.6153 0.2468 0.2426; neighbours 4 O at 1.57–1.69 Å
Si ×1 at 0.1957 0.7706 0.2426; neighbours 4 O at 1.57–1.68 Å
Si ×1 at 0.3865 0.7320 0.7733; neighbours 4 O at 1.56–1.66 Å
O ×1 at 0.6018 0.1505 0.8036; neighbours 1 Si at 1.69 Å, 1 Mn at 1.73 Å, 1 Na at 2.74 Å
O ×1 at 0.4993 0.2777 0.1002; neighbours 1 Si at 1.69 Å, 2 Mn at 1.86–2.00 Å
O ×1 at 0.3657 0.5982 0.2186; neighbours 1 Si at 1.63 Å, 1 Mn at 1.81 Å, 1 Na at 2.46 Å
O ×1 at 0.4452 0.5667 0.8910; neighbours 1 Si at 1.66 Å, 1 Mn at 1.83 Å, 1 In at 2.65 Å
O ×1 at 0.8287 0.4185 0.8704; neighbours 1 Si at 1.64 Å, 1 Mn at 1.93 Å, 1 In at 2.20 Å
O ×1 at 0.7412 0.4525 0.1843; neighbours 1 Si at 1.69 Å, 1 Mn at 2.02 Å, 1 In at 2.13 Å, 1 Na at 2.46 Å
O ×1 at 0.3456 0.9583 0.1660; neighbours 1 Si at 1.68 Å, 1 Mn at 1.75 Å, 1 Na at 2.98 Å
O ×1 at 0.3106 0.9275 0.8814; neighbours 1 Si at 1.66 Å, 1 Mn at 1.86 Å, 1 In at 2.17 Å
O ×1 at 0.9870 0.0827 0.7724; neighbours 1 Si at 1.61 Å, 1 In at 2.01 Å, 1 Na at 2.30 Å
O ×1 at 0.7784 0.0721 0.1942; neighbours 1 Si at 1.61 Å, 1 In at 2.04 Å, 1 Na at 2.46 Å
O ×1 at 0.0436 0.7256 0.1398; neighbours 1 Si at 1.64 Å, 2 In at 2.13–2.16 Å, 1 Na at 2.85 Å
O ×1 at 0.1539 0.6629 0.7882; neighbours 1 Si at 1.65 Å, 2 In at 2.05–2.61 Å, 1 Na at 2.53 Å
O ×1 at 0.9063 0.3112 0.5524; neighbours 1 Si at 1.57 Å, 3 Na at 2.28–2.55 Å
O ×1 at 0.4677 0.2468 0.4328; neighbours 1 Si at 1.57 Å, 3 Na at 2.28–2.73 Å
O ×1 at 0.0649 0.7968 0.4348; neighbours 1 Si at 1.57 Å, 4 Na at 2.34–2.66 Å
O ×1 at 0.5349 0.7695 0.5867; neighbours 1 Si at 1.56 Å, 3 Na at 2.22–2.62 Å
O ×1 at 0.7070 0.7498 0.9848; neighbours 1 Mn at 1.68 Å, 2 In at 2.32–2.96 Å
O ×1 at 0.1713 0.2274 0.0145; neighbours 1 Mn at 1.68 Å, 2 In at 2.05–2.57 Å
Volume 195.1 Å³ per formula unit, formation energy -2.214 eV/atom

### Li2HoIn
Space group Fm-3m (No. 225), 16 atoms in the conventional cell
Cell: a = 6.767 Å
Li ×8 at 0.2500 0.7500 0.2500; neighbours 4 Ho at 2.93 Å, 4 In at 2.93 Å
Ho ×4 at 0.5000 0.0000 0.5000; neighbours 8 Li at 2.93 Å, 6 In at 3.38 Å, 12 Ho at 4.78 Å
In ×4 at 0.5000 0.5000 0.5000; neighbours 8 Li at 2.93 Å, 6 Ho at 3.38 Å
Volume 77.5 Å³ per formula unit, formation energy -0.343 eV/atom
Same arrangement of atoms: YbPmCu2, Li2PmSi, PrAgHg2

### LiCaAlN2
Space group P2_1/c (No. 14), 20 atoms in the conventional cell
Cell: a = 5.738 Å, b = 6.839 Å, c = 5.777 Å, β = 90.21 °
Li ×4 at 0.6315 0.5992 0.5908; neighbours 4 N at 2.03–2.26 Å
Ca ×4 at 0.9735 0.8720 0.7592; neighbours 6 N at 2.40–2.66 Å
Al ×4 at 0.3798 0.6397 0.9259; neighbours 4 N at 1.91–1.95 Å
N ×4 at 0.7321 0.1468 0.8936; neighbours 2 Al at 1.91–1.95 Å, 2 Li at 2.11 Å, 3 Ca at 2.45–2.62 Å
N ×4 at 0.7121 0.6063 0.9339; neighbours 2 Al at 1.92–1.94 Å, 2 Li at 2.03–2.26 Å, 3 Ca at 2.40–2.66 Å
Volume 56.7 Å³ per formula unit, formation energy -1.185 eV/atom

### BaH5ClO3
Space group P4/nmm (No. 129), 20 atoms in the conventional cell, origin choice 2
Cell: a = 4.496 Å, c = 11.499 Å
Ba ×2 at 0.7500 0.7500 0.8212; neighbours 4 O at 2.75 Å, 5 Cl at 3.15–3.32 Å
H ×8 at 0.9288 0.2500 0.6310; neighbours 1 O at 1.00 Å
H ×2 at 0.2500 0.2500 0.4873; neighbours 1 O at 0.96 Å
Cl ×2 at 0.2500 0.2500 0.9050; neighbours 5 Ba at 3.15–3.32 Å
O ×4 at 0.7500 0.2500 0.6828; neighbours 2 H at 1.00 Å, 2 Ba at 2.75 Å
O ×2 at 0.2500 0.2500 0.5707; neighbours 1 H at 0.96 Å
Volume 116.2 Å³ per formula unit, formation energy -1.649 eV/atom
Same arrangement of atoms: BaH5BrO3

### Bi2NbO5F
Space group P2_12_12_1 (No. 19), 36 atoms in the conventional cell
Cell: a = 5.377 Å, b = 5.395 Å, c = 16.475 Å
Nb ×4 at 0.7528 0.2347 0.7372; neighbours 5 O at 1.86–2.05 Å, 1 F at 2.17 Å
Bi ×4 at 0.2515 0.2541 0.5744; neighbours 6 O at 2.25–2.90 Å, 1 F at 2.57 Å
Bi ×4 at 0.2519 0.2219 0.9213; neighbours 5 O at 2.23–2.38 Å, 1 F at 2.80 Å
O ×4 at 0.4985 0.5030 0.4982; neighbours 4 Bi at 2.23–2.37 Å
O ×4 at 0.0018 0.0007 0.0018; neighbours 4 Bi at 2.23–2.38 Å
O ×4 at 0.5483 0.4524 0.2653; neighbours 2 Nb at 1.88–2.05 Å
O ×4 at 0.9586 0.0428 0.2327; neighbours 2 Nb at 1.88–2.05 Å
O ×4 at 0.7401 0.3136 0.6273; neighbours 1 Nb at 1.86 Å, 3 Bi at 2.34–2.90 Å
F ×4 at 0.7576 0.1985 0.8687; neighbours 1 Nb at 2.17 Å, 2 Bi at 2.57–2.80 Å
Volume 119.5 Å³ per formula unit, formation energy -2.077 eV/atom

### LiBaSi
Space group P-6m2 (No. 187), 3 atoms in the conventional cell
Cell: a = 4.913 Å, c = 3.899 Å
Ba ×1 at 0.6667 0.3333 0.0000; neighbours 6 Si at 3.44 Å, 6 Li at 3.44 Å, 8 Ba at 3.90–4.91 Å
Li ×1 at 0.0000 0.0000 0.5000; neighbours 3 Si at 2.84 Å, 6 Ba at 3.44 Å
Si ×1 at 0.3333 0.6667 0.5000; neighbours 3 Li at 2.84 Å, 6 Ba at 3.44 Å
Volume 81.5 Å³ per formula unit, formation energy -0.241 eV/atom
Same arrangement of atoms: YbAuGe, NdPdIn, DyAlGa

### Rb2LiPrI6
Space group Fm-3m (No. 225), 40 atoms in the conventional cell
Cell: a = 11.894 Å
Rb ×8 at 0.2500 0.2500 0.7500; neighbours 12 I at 4.21 Å
Li ×4 at 0.0000 0.0000 0.5000; neighbours 6 I at 2.89 Å
Pr ×4 at 0.0000 0.5000 0.5000; neighbours 6 I at 3.06 Å
I ×24 at 0.7571 0.0000 0.5000; neighbours 1 Li at 2.89 Å, 1 Pr at 3.06 Å, 4 Rb at 4.21 Å
Volume 420.6 Å³ per formula unit, formation energy -1.597 eV/atom
Same arrangement of atoms: TiSn2NbO6, Eu2CrInO6, Ba2ErReO6, Cs2NaUBr6

### VOF2
Space group P-1 (No. 2), 24 atoms in the conventional cell
Cell: a = 5.105 Å, b = 5.285 Å, c = 12.453 Å, α = 87.76 °, β = 89.49 °, γ = 61.48 °
V ×2 at 0.1993 0.6226 0.3377; neighbours 2 O at 1.62–1.65 Å, 4 F at 1.89–2.08 Å
V ×2 at 0.1441 0.6821 0.8425; neighbours 2 O at 1.62–2.15 Å, 4 F at 1.87–1.96 Å
V ×1 at 0.5000 0.0000 0.5000; neighbours 4 F at 1.89–1.97 Å, 2 O at 1.95 Å
V ×1 at 0.5000 0.0000 0.0000; neighbours 4 F at 1.90 Å, 2 O at 2.00 Å
O ×2 at 0.9131 0.7957 0.9418; neighbours 2 V at 1.62–2.00 Å
O ×2 at 0.4797 0.5086 0.7206; neighbours 2 V at 1.62–2.15 Å
O ×2 at 0.2337 0.3485 0.4163; neighbours 2 V at 1.65–1.95 Å
F ×2 at 0.9976 0.4422 0.7816; neighbours 2 V at 1.93 Å
F ×2 at 0.9292 0.9796 0.7403; neighbours 2 V at 1.87–2.08 Å
F ×2 at 0.2794 0.8060 0.4505; neighbours 2 V at 1.89–1.97 Å
F ×2 at 0.2386 0.1354 0.6178; neighbours 2 V at 1.89–2.06 Å
F ×2 at 0.3771 0.8684 0.8797; neighbours 2 V at 1.91–1.94 Å
F ×2 at 0.5546 0.6663 0.0814; neighbours 2 V at 1.90–1.96 Å
Volume 49.2 Å³ per formula unit, formation energy -2.825 eV/atom


Crystal structures (±0.03 eV per atom)

Pd2GdO4
Space group I4_1/a (No. 88), 28 atoms in the conventional cell, origin choice 2
Cell: a = 5.749 Å, c = 9.986 Å
Gd ×4 at 0.5000 0.7500 0.1250
Pd ×8 at 0.2500 0.7500 0.7500
O ×16 at 0.6928 0.5979 0.9275
Volume 82.5 Å³ per formula unit, formation energy −12.54 eV per formula unit

Ba6Mn4Si12Cl3O34
Space group Pm (No. 6), 59 atoms in the conventional cell
Cell: a = 9.565 Å, b = 6.892 Å, c = 13.126 Å, β = 90.52 °
Ba ×1 at 0.5007 0.5000 0.2424
Ba ×1 at 0.4795 0.5000 0.7545
Ba ×1 at 0.6411 0.0000 0.5261
Ba ×1 at 0.3516 0.0000 0.0175
Ba ×1 at 0.9927 0.5000 0.5711
Ba ×1 at 0.0361 0.5000 0.0778
Mn ×1 at 0.3796 0.0000 0.7107
Mn ×1 at 0.6253 0.0000 0.2091
Mn ×1 at 0.0193 0.0000 0.4850
Mn ×1 at 0.9812 0.0000 0.9884
Si ×2 at 0.8370 0.2670 0.3280
Si ×2 at 0.1585 0.7307 0.8326
Si ×2 at 0.3053 0.7322 0.5108
Si ×2 at 0.6995 0.2662 0.0156
Si ×1 at 0.3277 0.0000 0.3335
Si ×1 at 0.6771 0.0000 0.8361
Si ×1 at 0.0436 0.0000 0.2268
Si ×1 at 0.9568 0.0000 0.7260
Cl ×1 at 0.6817 0.5000 0.5761
Cl ×1 at 0.1940 0.5000 0.2708
Cl ×1 at 0.3563 0.5000 0.0255
O ×2 at 0.3729 0.8125 0.4037
O ×2 at 0.6352 0.1901 0.9056
O ×2 at 0.9418 0.1885 0.2403
O ×2 at 0.0541 0.8089 0.7418
O ×2 at 0.6781 0.1943 0.3059
O ×2 at 0.3177 0.7894 0.8163
O ×2 at 0.1466 0.8062 0.5241
O ×2 at 0.8584 0.2000 0.0280
O ×1 at 0.4106 0.0000 0.2296
O ×1 at 0.5962 0.0000 0.7318
O ×1 at 0.1569 0.0000 0.3211
O ×1 at 0.8470 0.0000 0.8222
O ×1 at 0.8880 0.0000 0.6170
O ×1 at 0.1128 0.0000 0.1187
O ×2 at 0.8922 0.2024 0.4385
O ×2 at 0.1041 0.8011 0.9419
O ×1 at 0.2882 0.5000 0.5021
O ×1 at 0.6994 0.5000 0.0113
O ×1 at 0.8314 0.5000 0.3149
O ×1 at 0.1383 0.5000 0.8192
O ×2 at 0.4086 0.7829 0.6026
O ×2 at 0.5998 0.1971 0.1070
Volume 865.3 Å³ per formula unit, formation energy −181.15 eV per formula unit